Relaxed crystal structures (calculated, machine-learned potential, ±0.03 eV per atom)

### MgSnB2O6
Space group R-3 (No. 148), 30 atoms in the conventional cell
Cell: a = 4.691 Å, c = 14.825 Å
Mg ×3 at 0.6667 0.3333 0.3333
Sn ×3 at 0.3333 0.6667 0.1667
B ×6 at 0.0000 0.0000 0.2479
O ×18 at 0.0033 0.2948 0.2483
Volume 94.2 Å³ per formula unit, formation energy -26.49 eV per formula unit
Same arrangement of atoms: YCrB2O6, TmScB2O6, YScB2O6, LiCoC2O6

### SrMgB2O5
Space group P2_1/c (No. 14), 36 atoms in the conventional cell
Cell: a = 6.422 Å, b = 5.314 Å, c = 11.999 Å, β = 102.55 °
Sr ×4 at 0.6858 0.1109 0.6907
Mg ×4 at 0.1526 0.0857 0.6054
B ×4 at 0.1446 0.1329 0.8829
B ×4 at 0.3174 0.5907 0.5678
O ×4 at 0.8966 0.8513 0.5664
O ×4 at 0.1212 0.1019 0.7696
O ×4 at 0.3479 0.3774 0.6306
O ×4 at 0.7844 0.4169 0.5492
O ×4 at 0.3728 0.8189 0.6162
Volume 99.9 Å³ per formula unit, formation energy -27.73 eV per formula unit

* * *

LiMg14BO15 polymorphs (±20 kJ/mol)

a) Pm, 292.8 Å³ per formula unit, relative energy 2.8 kJ/mol
   Li: 3 O at 1.98–2.11 Å
   Mg: 4 to 6 O at 1.94–2.28 Å
   B: 4 O at 1.45–1.59 Å
   O: 4 to 6 Mg at 1.94–2.28 Å, 0 to 2 Li at 1.98–2.11 Å, 0 to 1 B at 1.45–1.59 Å
b) Pm, 289.2 Å³ per formula unit, relative energy 0.0 kJ/mol
   Li: 4 O at 2.07–2.10 Å
   Mg: 4 to 6 O at 1.93–2.26 Å
   B: 3 O at 1.44–1.56 Å
   O: 4 to 6 Mg at 1.93–2.26 Å, 0 to 2 Li at 2.07–2.10 Å, 0 to 1 B at 1.44–1.56 Å
c) P1, 296.3 Å³ per formula unit, relative energy 19.9 kJ/mol
   Li: 6 O at 2.09–2.28 Å
   Mg: 4 to 6 O at 1.95–2.50 Å
   B: 3 O at 1.38–1.41 Å
   O: 4 to 6 Mg at 1.95–2.50 Å, 0 to 2 Li at 2.09–2.28 Å, 0 to 1 B at 1.38–1.41 Å
d) Pm, 293.1 Å³ per formula unit, relative energy 74.5 kJ/mol
   Li: 5 O at 2.09–2.21 Å
   Mg: 3 to 6 O at 1.95–2.32 Å
   B: 4 O at 1.45–1.57 Å
   O: 4 to 6 Mg at 1.95–2.32 Å, 0 to 2 Li at 2.09–2.21 Å, 0 to 1 B at 1.45–1.57 Å

* * *

Relaxed crystal structures (±0.05 eV per atom)

### MgNi3B2
Space group P6_422 (No. 181), 18 atoms in the conventional cell
Cell: a = 4.858 Å, c = 8.748 Å
Mg ×3 at 0.0000 0.0000 0.6667; neighbours 4 B at 2.60 Å, 12 Ni at 2.66–3.04 Å, 2 Mg at 2.92 Å
Ni ×6 at 0.5000 0.0000 0.7914; neighbours 4 B at 2.01–2.05 Å, 5 Ni at 2.46–2.55 Å, 4 Mg at 2.66–3.04 Å
Ni ×3 at 0.0000 0.5000 0.8333; neighbours 4 B at 2.23 Å, 6 Ni at 2.46–2.55 Å, 4 Mg at 2.83 Å
B ×6 at 0.6113 0.2226 0.0000; neighbours 1 B at 1.87 Å, 6 Ni at 2.01–2.23 Å, 2 Mg at 2.60 Å
Volume 59.6 Å³ per formula unit, formation energy -2.18 eV per formula unit

### Mg6NiB
Space group Pmm2 (No. 25), 8 atoms in the conventional cell
Cell: a = 3.803 Å, b = 5.426 Å, c = 7.117 Å
Mg ×1 at 0.5000 0.5000 0.8569; neighbours 1 B at 2.71 Å, 2 Ni at 2.90 Å, 10 Mg at 3.05–3.40 Å
Mg ×1 at 0.5000 0.0000 0.3998; neighbours 1 Ni at 2.85 Å, 10 Mg at 3.01–3.37 Å
Mg ×1 at 0.0000 0.5000 0.4889; neighbours 2 B at 2.61 Å, 10 Mg at 2.84–3.37 Å
Mg ×2 at 0.0000 0.2558 0.1353; neighbours 2 B at 2.43 Å, 2 Ni at 2.55 Å, 8 Mg at 2.65–3.09 Å
Mg ×1 at 0.0000 0.0000 0.7473; neighbours 2 Ni at 2.61 Å, 10 Mg at 3.09–3.40 Å
Ni ×1 at 0.5000 0.0000 0.9994; neighbours 9 Mg at 2.55–2.90 Å
B ×1 at 0.5000 0.5000 0.2373; neighbours 7 Mg at 2.43–2.71 Å
Volume 146.9 Å³ per formula unit, formation energy 1.51 eV per formula unit

### MgB2O7
Space group P1 (No. 1), 40 atoms in the conventional cell
Cell: a = 7.046 Å, b = 7.181 Å, c = 8.149 Å, α = 89.74 °, β = 89.66 °, γ = 89.29 °
Mg ×1 at 0.2398 0.2862 0.2596; neighbours 6 O at 1.88–2.30 Å
Mg ×1 at 0.7372 0.7823 0.2406; neighbours 7 O at 1.88–2.59 Å
Mg ×1 at 0.7488 0.2498 0.7493; neighbours 6 O at 1.87–2.23 Å
Mg ×1 at 0.2465 0.7516 0.7507; neighbours 8 O at 1.88–2.56 Å
B ×1 at 0.1505 0.3761 0.8885; neighbours 4 O at 1.31–1.62 Å
B ×1 at 0.8794 0.6449 0.8914; neighbours 4 O at 1.31–1.63 Å
B ×1 at 0.8661 0.3608 0.3839; neighbours 4 O at 1.31–1.60 Å
B ×1 at 0.1294 0.6373 0.3895; neighbours 4 O at 1.30–1.64 Å
B ×1 at 0.3517 0.1172 0.6085; neighbours 4 O at 1.31–1.63 Å
B ×1 at 0.6226 0.8496 0.6121; neighbours 4 O at 1.31–1.63 Å
B ×1 at 0.6341 0.1398 0.1146; neighbours 4 O at 1.31–1.62 Å
B ×1 at 0.3676 0.8661 0.1123; neighbours 4 O at 1.31–1.62 Å
O ×1 at 0.5154 0.9874 0.1617; neighbours 2 B at 1.43 Å, 1 Mg at 2.23 Å
O ×1 at 0.4542 0.9528 0.6554; neighbours 2 B at 1.43 Å, 1 Mg at 2.21 Å
O ×1 at 0.0181 0.4819 0.3393; neighbours 2 B at 1.43 Å, 1 Mg at 2.19 Å
O ×1 at 0.0466 0.5424 0.8462; neighbours 2 B at 1.43 Å, 1 Mg at 2.21 Å
O ×1 at 0.1889 0.3082 0.0342; neighbours 1 B at 1.31 Å, 1 Mg at 1.88 Å
O ×1 at 0.8093 0.6755 0.0379; neighbours 1 B at 1.31 Å, 1 Mg at 1.89 Å
O ×1 at 0.8058 0.3149 0.5310; neighbours 1 B at 1.31 Å, 1 Mg at 1.88 Å
O ×1 at 0.1690 0.6901 0.5381; neighbours 1 B at 1.30 Å, 1 Mg at 1.88 Å
O ×1 at 0.3182 0.1809 0.4607; neighbours 1 B at 1.31 Å, 1 Mg at 1.88 Å
O ×1 at 0.6948 0.8171 0.4666; neighbours 1 B at 1.31 Å, 1 Mg at 1.88 Å
O ×1 at 0.6837 0.1941 0.9672; neighbours 1 B at 1.31 Å, 1 Mg at 1.87 Å
O ×1 at 0.3152 0.8233 0.9638; neighbours 1 B at 1.31 Å, 1 Mg at 1.88 Å
O ×1 at 0.3478 0.4114 0.7948; neighbours 1 O at 1.32 Å, 1 B at 1.60 Å, 1 Mg at 2.56 Å
O ×1 at 0.7146 0.5555 0.7766; neighbours 1 O at 1.32 Å, 1 B at 1.63 Å, 1 Mg at 2.22 Å
O ×1 at 0.9380 0.1793 0.2908; neighbours 1 O at 1.31 Å, 1 B at 1.59 Å, 1 Mg at 2.28 Å
O ×1 at 0.0596 0.8045 0.2775; neighbours 1 O at 1.32 Å, 1 B at 1.58 Å, 1 Mg at 2.30 Å
O ×1 at 0.1484 0.0866 0.6975; neighbours 1 O at 1.32 Å, 1 B at 1.62 Å, 1 Mg at 2.53 Å
O ×1 at 0.7850 0.9418 0.7273; neighbours 1 O at 1.32 Å, 1 B at 1.63 Å, 1 Mg at 2.23 Å
O ×1 at 0.5623 0.3097 0.2205; neighbours 1 O at 1.32 Å, 1 B at 1.58 Å, 1 Mg at 2.30 Å
O ×1 at 0.4378 0.6819 0.2091; neighbours 1 O at 1.31 Å, 1 B at 1.61 Å, 1 Mg at 2.25 Å
O ×1 at 0.0529 0.2181 0.7760; neighbours 1 O at 1.32 Å, 1 B at 1.62 Å, 1 Mg at 2.16 Å
O ×1 at 0.9172 0.8434 0.8036; neighbours 1 O at 1.32 Å, 1 B at 1.62 Å, 1 Mg at 2.44 Å
O ×1 at 0.6838 0.4296 0.2823; neighbours 1 O at 1.32 Å, 1 B at 1.60 Å, 1 Mg at 2.59 Å
O ×1 at 0.3291 0.5754 0.2992; neighbours 1 O at 1.31 Å, 1 B at 1.64 Å, 1 Mg at 2.20 Å
O ×1 at 0.4454 0.2793 0.7192; neighbours 1 O at 1.32 Å, 1 B at 1.63 Å, 1 Mg at 2.16 Å
O ×1 at 0.5824 0.6549 0.7018; neighbours 1 O at 1.32 Å, 1 B at 1.60 Å, 1 Mg at 2.49 Å
O ×1 at 0.8248 0.0718 0.2082; neighbours 1 O at 1.31 Å, 1 B at 1.62 Å, 1 Mg at 2.19 Å
O ×1 at 0.1779 0.9266 0.2125; neighbours 1 O at 1.32 Å, 1 B at 1.62 Å
Volume 103.1 Å³ per formula unit, formation energy -15.02 eV per formula unit

### MgB4O7
Space group Pbca (No. 61), 96 atoms in the conventional cell
Cell: a = 7.928 Å, b = 8.563 Å, c = 13.695 Å
Mg ×8 at 0.6171 0.6000 0.3889; neighbours 5 O at 1.98–2.23 Å
B ×8 at 0.1795 0.6305 0.4650; neighbours 3 O at 1.34–1.38 Å
B ×8 at 0.9806 0.5725 0.3341; neighbours 4 O at 1.43–1.54 Å
B ×8 at 0.0420 0.8337 0.2644; neighbours 3 O at 1.35–1.38 Å
B ×8 at 0.9346 0.7956 0.4332; neighbours 4 O at 1.43–1.49 Å
O ×8 at 0.1340 0.5424 0.3887; neighbours 2 B at 1.34–1.45 Å
O ×8 at 0.0798 0.7532 0.4968; neighbours 2 B at 1.38–1.49 Å, 1 Mg at 2.03 Å
O ×8 at 0.0319 0.6754 0.2470; neighbours 2 B at 1.38–1.54 Å, 1 Mg at 2.08 Å
O ×8 at 0.9952 0.8956 0.3526; neighbours 2 B at 1.37–1.48 Å, 1 Mg at 2.03 Å
O ×8 at 0.8305 0.9010 0.4894; neighbours 2 B at 1.38–1.45 Å, 1 Mg at 2.23 Å
O ×8 at 0.8579 0.6592 0.3926; neighbours 2 B at 1.43–1.46 Å, 1 Mg at 1.98 Å
O ×8 at 0.5987 0.9290 0.3066; neighbours 2 B at 1.35–1.43 Å
Volume 116.2 Å³ per formula unit, formation energy -34.04 eV per formula unit

### Mg3B2O6
Space group Pnnm (No. 58), 22 atoms in the conventional cell
Cell: a = 4.484 Å, b = 5.366 Å, c = 8.380 Å
Mg ×4 at 0.0000 0.0000 0.8132; neighbours 6 O at 2.04–2.15 Å
Mg ×2 at 0.5000 0.0000 0.5000; neighbours 6 O at 2.06–2.08 Å
B ×4 at 0.0467 0.7438 0.5000; neighbours 3 O at 1.37–1.39 Å
O ×8 at 0.2972 0.2960 0.1392; neighbours 1 B at 1.39 Å, 3 Mg at 2.04–2.11 Å
O ×4 at 0.2508 0.8217 0.0000; neighbours 1 B at 1.37 Å, 3 Mg at 2.06–2.15 Å
Volume 100.8 Å³ per formula unit, formation energy -33.30 eV per formula unit

### MgB4O16
Space group P1 (No. 1), 84 atoms in the conventional cell
Cell: a = 6.626 Å, b = 12.508 Å, c = 13.308 Å, α = 84.79 °, β = 77.26 °, γ = 86.76 °
Mg: neighbours 5 to 6 O at 1.87–2.31 Å
B: neighbours 3 to 4 O at 1.31–1.59 Å
O: neighbours 0 to 2 O at 1.20–1.55 Å, 0 to 2 Mg at 1.87–2.31 Å, 0 to 2 B at 1.31–1.59 Å
Volume 267.6 Å³ per formula unit, formation energy -27.82 eV per formula unit

### Mg3B11O24
Space group P2_1/c (No. 14), 152 atoms in the conventional cell
Cell: a = 10.631 Å, b = 16.445 Å, c = 9.083 Å, β = 90.26 °
Mg ×4 at 0.2473 0.9998 0.9289; neighbours 6 O at 2.01–2.13 Å
Mg ×4 at 0.4036 0.8336 0.5635; neighbours 6 O at 2.03–2.22 Å
Mg ×4 at 0.9171 0.6636 0.9323; neighbours 6 O at 2.04–2.21 Å
B ×4 at 0.2516 0.9996 0.6342; neighbours 4 O at 1.43–1.50 Å
B ×4 at 0.0728 0.9139 0.6770; neighbours 3 O at 1.36 Å
B ×4 at 0.5702 0.5867 0.8164; neighbours 3 O at 1.35–1.38 Å
B ×4 at 0.2004 0.8997 0.4439; neighbours 4 O at 1.40–1.58 Å
B ×4 at 0.6982 0.6082 0.0369; neighbours 4 O at 1.42–1.53 Å
B ×4 at 0.1238 0.8953 0.1974; neighbours 4 O at 1.42–1.48 Å
B ×4 at 0.6194 0.6103 0.3066; neighbours 4 O at 1.41–1.54 Å
B ×4 at 0.2593 0.7881 0.2747; neighbours 3 O at 1.34–1.38 Å
B ×4 at 0.7630 0.7128 0.2211; neighbours 3 O at 1.35–1.37 Å
B ×4 at 0.4070 0.8250 0.8566; neighbours 4 O at 1.45 Å
B ×4 at 0.9103 0.6746 0.6407; neighbours 4 O at 1.43–1.48 Å
O ×4 at 0.2943 0.9345 0.5435; neighbours 2 B at 1.43–1.46 Å, 1 Mg at 2.03 Å
O ×4 at 0.7911 0.5684 0.9518; neighbours 2 B at 1.42–1.45 Å, 1 Mg at 2.07 Å
O ×4 at 0.1525 0.9703 0.7349; neighbours 2 B at 1.36–1.48 Å, 1 Mg at 2.08 Å
O ×4 at 0.6480 0.5289 0.7627; neighbours 2 B at 1.35–1.50 Å, 1 Mg at 2.13 Å
O ×4 at 0.9809 0.8783 0.7613; neighbours 1 B at 1.38 Å
O ×4 at 0.4783 0.6215 0.7308; neighbours 1 B at 1.37 Å
O ×4 at 0.0767 0.8861 0.5358; neighbours 2 B at 1.36–1.58 Å, 1 Mg at 2.10 Å
O ×4 at 0.5753 0.6174 0.9579; neighbours 2 B at 1.38–1.50 Å, 1 Mg at 2.22 Å
O ×4 at 0.2560 0.8187 0.4151; neighbours 2 B at 1.37–1.48 Å, 1 Mg at 2.08 Å
O ×4 at 0.7548 0.6837 0.0796; neighbours 2 B at 1.37–1.43 Å, 1 Mg at 2.21 Å
O ×4 at 0.1714 0.9430 0.3156; neighbours 2 B at 1.40–1.42 Å
O ×4 at 0.6546 0.5589 0.1705; neighbours 2 B at 1.53 Å
O ×4 at 0.1230 0.9400 0.0556; neighbours 1 B at 1.48 Å, 1 Mg at 2.01 Å
O ×4 at 0.6281 0.5617 0.4393; neighbours 1 B at 1.45 Å, 1 Mg at 2.05 Å
O ×4 at 0.9948 0.8684 0.2356; neighbours 2 B at 1.43–1.48 Å, 1 Mg at 2.04 Å
O ×4 at 0.4954 0.6332 0.2597; neighbours 2 B at 1.43–1.46 Å, 1 Mg at 2.10 Å
O ×4 at 0.1987 0.8233 0.1615; neighbours 2 B at 1.34–1.46 Å
O ×4 at 0.7031 0.6755 0.3337; neighbours 2 B at 1.35–1.41 Å
O ×4 at 0.3274 0.7178 0.2510; neighbours 2 B at 1.38–1.46 Å, 1 Mg at 2.07 Å
O ×4 at 0.8311 0.7811 0.2477; neighbours 2 B at 1.36–1.48 Å, 1 Mg at 2.11 Å
O ×4 at 0.4653 0.7251 0.4696; neighbours 1 B at 1.45 Å, 1 Mg at 2.09 Å
O ×4 at 0.9672 0.7748 0.0268; neighbours 1 B at 1.46 Å, 1 Mg at 2.09 Å
O ×4 at 0.3502 0.6081 0.4369; neighbours 1 B at 1.45 Å, 1 Mg at 2.09 Å
O ×4 at 0.8478 0.8911 0.0631; neighbours 1 B at 1.45 Å, 1 Mg at 2.06 Å
Volume 397.0 Å³ per formula unit, formation energy -80.74 eV per formula unit

### Mg3BO6
Space group P6_3/m (No. 176), 20 atoms in the conventional cell
Cell: a = 9.012 Å, c = 3.136 Å
Mg ×6 at 0.6246 0.9656 0.2500; neighbours 6 O at 2.00–2.14 Å
B ×2 at 0.3333 0.6667 0.7500; neighbours 3 O at 1.39 Å
O ×6 at 0.6866 0.7811 0.2500; neighbours 3 Mg at 2.00–2.04 Å
O ×6 at 0.4409 0.8432 0.7500; neighbours 1 B at 1.39 Å, 3 Mg at 2.08–2.14 Å
Volume 110.3 Å³ per formula unit, formation energy -22.37 eV per formula unit

* * *

MgB4O16 polymorphs (±14 kJ/mol)

A) P1, 305.9 Å³ per formula unit, relative energy 114.3 kJ/mol; a = 7.205 Å, b = 10.749 Å, c = 15.948 Å, α = 83.0 °, β = 86.7 °, γ = 89.5 °
   Mg: 5 to 6 O at 1.85–2.31 Å
   B: 3 O at 1.27–1.47 Å
   O: 0 to 2 B at 1.27–1.47 Å, 0 to 1 Mg at 1.85–2.31 Å, 0 to 2 O at 1.20–1.53 Å

B) P1, 267.6 Å³ per formula unit, relative energy 0.0 kJ/mol; a = 6.626 Å, b = 12.508 Å, c = 13.308 Å, α = 84.8 °, β = 77.3 °, γ = 86.8 °
   Mg: 5 to 6 O at 1.87–2.31 Å
   B: 3 to 4 O at 1.31–1.59 Å
   O: 0 to 2 O at 1.20–1.55 Å, 0 to 2 Mg at 1.87–2.31 Å, 0 to 2 B at 1.31–1.59 Å

* * *

Isostructural Mg14LB, L = Cr, Mo and W, P-6m2 (No. 187) (±0.05 eV/atom)

- Mg14CrB: a 6.227 Å, c 9.821 Å, volume per formula unit 329.8 Å³, L–Mg distance 3.08 Å, formation energy 0.231 eV/atom
- Mg14MoB: a 6.171 Å, c 9.709 Å, volume per formula unit 320.1 Å³, L–Mg distance 3.00 Å, formation energy 0.261 eV/atom
- Mg14WB: a 6.156 Å, c 9.708 Å, volume per formula unit 318.6 Å³, L–Mg distance 3.00 Å, formation energy 0.306 eV/atom